Crystal structures of GaHO2 (computed, ±7 meV/atom)

1) Fdd2, 30.7 Å³ per formula unit, energy above the lowest 30 meV/atom; a = 8.579 Å, b = 9.688 Å, c = 5.920 Å
   Ga: 6 O at 1.93–2.03 Å
   H: 1 O at 1.03 Å
   O: 3 Ga at 1.93–2.03 Å, 0 to 1 H at 1.03 Å

2) Pnma, 32.4 Å³ per formula unit, energy above the lowest 0 meV/atom; a = 9.737 Å, b = 2.959 Å, c = 4.502 Å
   Ga: 6 O at 1.92–2.05 Å
   H: 1 O at 0.99 Å
   O: 3 Ga at 1.92–2.05 Å, 0 to 1 H at 0.99 Å

3) P1, 32.2 Å³ per formula unit, energy above the lowest 81 meV/atom; a = 5.043 Å, b = 5.387 Å, c = 5.704 Å, α = 71.7 °, β = 90.0 °, γ = 62.5 °
   Ga: 6 O at 1.85–2.33 Å
   H: 1 O at 0.97–1.00 Å
   O: 2 to 4 Ga at 1.85–2.33 Å, 0 to 1 H at 0.97–1.00 Å